Relaxed crystal structure (calculated, from a machine-learned potential, ±3 kJ/mol per atom)

Sr3V5S11
Space group C2/c (No. 15), 152 atoms in the conventional cell
Cell: a = 8.582 Å, b = 14.865 Å, c = 23.041 Å, β = 98.23 °
Sr ×8; neighbours 9 S at 2.98–3.61 Å
Sr ×8; neighbours 10 S at 3.00–3.85 Å
Sr ×8; neighbours 9 S at 2.99–3.46 Å
V ×8; neighbours 6 S at 2.35–2.47 Å, 1 V at 2.78 Å
V ×4; neighbours 6 S at 2.41 Å, 2 V at 2.78 Å
V ×8; neighbours 6 S at 2.25–2.49 Å
V ×4; neighbours 6 S at 2.35–2.43 Å
V ×8; neighbours 6 S at 2.27–2.50 Å, 1 V at 2.76 Å
V ×8; neighbours 6 S at 2.29–2.52 Å
S ×8; neighbours 3 V at 2.32–2.45 Å, 1 Sr at 3.04 Å
S ×8; neighbours 4 V at 2.32–2.49 Å, 1 Sr at 3.18 Å
S ×8; neighbours 2 V at 2.38–2.41 Å, 4 Sr at 2.98–3.49 Å
S ×8; neighbours 2 V at 2.35–2.42 Å, 4 Sr at 3.00–3.44 Å
S ×8; neighbours 3 V at 2.25–2.39 Å, 1 Sr at 3.05 Å
S ×8; neighbours 4 V at 2.40–2.52 Å, 1 Sr at 3.18 Å
S ×8; neighbours 3 V at 2.29–2.43 Å, 3 Sr at 3.46–3.61 Å
S ×4; neighbours 6 Sr at 3.04–3.10 Å
S ×8; neighbours 3 V at 2.27–2.35 Å, 2 Sr at 3.04–3.85 Å
S ×8; neighbours 4 V at 2.29–2.50 Å, 1 Sr at 3.16 Å
S ×8; neighbours 2 V at 2.37–2.42 Å, 4 Sr at 2.99–3.32 Å
S ×4; neighbours 6 Sr at 3.08–3.13 Å
Volume 363.6 Å³ per formula unit, formation energy -2734 kJ/mol

* * *

Relaxed crystal structures

SrY2S4
Space group I-42d (No. 122), 28 atoms in the conventional cell
Cell: a = 8.449 Å, c = 8.413 Å
Sr ×4 at 0.5000 0.0000 0.2500; neighbours 8 S at 2.88–3.08 Å
Y ×8 at 0.6226 0.7500 0.6250; neighbours 8 S at 2.73–3.09 Å
S ×16 at 0.0737 0.1732 0.8138; neighbours 4 Y at 2.73–3.09 Å, 2 Sr at 2.88–3.08 Å
Volume 150.2 Å³ per formula unit, formation energy -1639 kJ/mol
Same arrangement of atoms: Sm2EuSe4, EuGd2S4, CaSm2S4, Rb2BaCl4

TaS2
Space group Cm (No. 8), 6 atoms in the conventional cell
Cell: a = 5.721 Å, b = 3.308 Å, c = 6.773 Å, β = 114.79 °
Ta ×2 at 0.5756 0.5000 1.0000; neighbours 6 S at 2.46 Å
S ×2 at 0.1163 0.5000 0.7462; neighbours 3 Ta at 2.46 Å
S ×2 at 0.8682 0.0000 0.2538; neighbours 3 Ta at 2.46 Å
Volume 58.2 Å³ per formula unit, formation energy -340 kJ/mol

TaS
Space group P-6m2 (No. 187), 2 atoms in the conventional cell
Cell: a = 3.242 Å, c = 3.335 Å
Ta ×1 at 0.0000 0.0000 0.5000; neighbours 6 S at 2.51 Å
S ×1 at 0.3333 0.6667 0.0000; neighbours 6 Ta at 2.51 Å
Volume 30.3 Å³ per formula unit, formation energy -167 kJ/mol
Same arrangement of atoms: TcN, NbS

TaS2
Space group R3m (No. 160), 9 atoms in the conventional cell
Cell: a = 3.306 Å, c = 18.133 Å
Ta ×3 at 0.0000 0.0000 0.1667; neighbours 6 S at 2.46 Å
S ×3 at 0.3333 0.6667 0.2528; neighbours 3 Ta at 2.47 Å
S ×3 at 0.3333 0.6667 0.0808; neighbours 3 Ta at 2.46 Å
Volume 57.2 Å³ per formula unit, formation energy -341 kJ/mol
Same arrangement of atoms: MoS2, NbSe2, ZrCl2, TaSe2